Crystal structures (computed, machine-learned potential, ±0.7 kcal/mol per atom)

### Na14In4Hf4Si9S3O48
Space group P1 (No. 1), 246 atoms in the conventional cell
Cell: a = 9.089 Å, b = 15.743 Å, c = 22.039 Å, α = 89.37 °, β = 89.59 °, γ = 89.91 °
Na: neighbours 5 to 9 O at 2.28–3.05 Å
Hf: neighbours 6 O at 1.91–2.33 Å
In: neighbours 6 O at 2.02–2.65 Å
Si: neighbours 4 O at 1.59–1.66 Å
S: neighbours 4 O at 1.45–1.50 Å
O: neighbours 0 to 1 Si at 1.59–1.66 Å, 0 to 1 In at 2.02–2.65 Å, 0 to 3 Na at 2.28–3.05 Å, 0 to 1 S at 1.45–1.50 Å, 0 to 1 Hf at 1.91–2.33 Å
Volume 1051.1 Å³ per formula unit, formation energy -5014 kcal/mol

### Na3InHfSi2SO12
Space group Cc (No. 9), 80 atoms in the conventional cell
Cell: a = 15.645 Å, b = 9.059 Å, c = 9.125 Å, β = 125.61 °
Na ×4 at 0.1884 0.9366 0.6106; neighbours 7 O at 2.25–2.90 Å
Na ×4 at 0.8303 0.9303 0.8963; neighbours 8 O at 2.38–2.96 Å
Na ×4 at 0.2771 0.2332 0.5412; neighbours 6 O at 2.26–2.84 Å
Hf ×4 at 0.6009 0.7437 0.6438; neighbours 6 O at 1.97–2.27 Å
In ×4 at 0.3953 0.2435 0.3487; neighbours 6 O at 2.05–2.38 Å
Si ×4 at 0.8477 0.5966 0.9618; neighbours 4 O at 1.60–1.65 Å
Si ×4 at 0.9950 0.0453 0.2501; neighbours 4 O at 1.61–1.65 Å
S ×4 at 0.6487 0.0892 0.5305; neighbours 4 O at 1.45–1.48 Å
O ×4 at 0.3259 0.1327 0.1091; neighbours 1 Si at 1.60 Å, 1 In at 2.05 Å, 1 Na at 2.25 Å
O ×4 at 0.4171 0.4495 0.2742; neighbours 1 Si at 1.61 Å, 1 In at 2.08 Å, 2 Na at 2.46–2.88 Å
O ×4 at 0.5409 0.1279 0.4564; neighbours 1 S at 1.45 Å, 1 In at 2.15 Å
O ×4 at 0.6711 0.8811 0.8968; neighbours 1 S at 1.48 Å, 1 Hf at 2.27 Å, 1 Na at 2.53 Å
O ×4 at 0.5722 0.5672 0.7351; neighbours 1 Si at 1.65 Å, 1 Hf at 1.97 Å, 2 Na at 2.79–2.90 Å
O ×4 at 0.4625 0.8380 0.5276; neighbours 1 Si at 1.64 Å, 1 Hf at 1.97 Å, 1 Na at 2.96 Å
O ×4 at 0.2192 0.3269 0.1976; neighbours 1 S at 1.47 Å, 1 In at 2.38 Å, 3 Na at 2.47–2.84 Å
O ×4 at 0.9210 0.8562 0.5725; neighbours 1 Si at 1.61 Å, 1 In at 2.10 Å, 2 Na at 2.37 Å
O ×4 at 0.3313 0.0772 0.4169; neighbours 1 Si at 1.61 Å, 1 In at 2.09 Å, 2 Na at 2.26–2.36 Å
O ×4 at 0.7604 0.6878 0.7756; neighbours 1 Si at 1.65 Å, 1 Hf at 2.11 Å, 3 Na at 2.34–2.60 Å
O ×4 at 0.0775 0.1417 0.4303; neighbours 1 Si at 1.63 Å, 1 Hf at 1.99 Å, 2 Na at 2.42–2.79 Å
O ×4 at 0.6673 0.9301 0.5748; neighbours 1 S at 1.48 Å, 1 Hf at 2.26 Å, 2 Na at 2.53–2.62 Å
Volume 262.8 Å³ per formula unit, formation energy -1196 kcal/mol

### Na3InHf3Si3S3O24
Space group P1 (No. 1), 111 atoms in the conventional cell
Cell: a = 8.845 Å, b = 8.906 Å, c = 22.597 Å, α = 90.46 °, β = 90.02 °, γ = 119.60 °
Na: neighbours 5 to 8 O at 2.24–3.03 Å
Hf: neighbours 6 O at 1.91–2.30 Å
In: neighbours 5 to 6 O at 1.99–2.30 Å
Si: neighbours 4 O at 1.60–1.65 Å
S: neighbours 4 O at 1.44–1.50 Å
O: neighbours 0 to 1 S at 1.44–1.50 Å, 0 to 1 In at 1.99–2.30 Å, 0 to 1 Si at 1.60–1.65 Å, 0 to 2 Na at 2.24–3.03 Å, 0 to 1 Hf at 1.91–2.30 Å
Volume 515.9 Å³ per formula unit, formation energy -2236 kcal/mol